Li2CrSi6O15 polymorphs (computed, ±7 meV/atom)

A) Imma, 275.2 Å³ per formula unit, energy above the lowest 39 meV/atom; a = 7.706 Å, b = 14.572 Å, c = 9.804 Å
   Li: 6 O at 2.02–2.37 Å
   Cr: 6 O at 1.90 Å
   Si: 4 O at 1.57–1.63 Å
   O: 1 to 2 Si at 1.57–1.63 Å, 0 to 1 Cr at 1.90 Å, 0 to 2 Li at 2.02–2.37 Å

B) P-62c, 294.6 Å³ per formula unit, energy above the lowest 0 meV/atom; a = 9.758 Å, c = 14.287 Å
   Li: 3 to 4 O at 1.91–1.97 Å
   Cr: 6 O at 1.87–1.91 Å
   Si: 4 O at 1.60–1.65 Å
   O: 1 to 2 Si at 1.60–1.65 Å, 0 to 1 Li at 1.91–1.97 Å, 0 to 1 Cr at 1.87–1.91 Å

C) P2_1/c, 288.5 Å³ per formula unit, energy above the lowest 4 meV/atom; a = 10.769 Å, b = 9.810 Å, c = 14.164 Å, β = 129.5 °
   Li: 4 to 5 O at 1.90–2.36 Å
   Cr: 6 O at 1.85–1.94 Å
   Si: 4 O at 1.58–1.63 Å
   O: 1 to 2 Si at 1.58–1.63 Å, 0 to 1 Cr at 1.85–1.94 Å, 0 to 1 Li at 1.90–2.36 Å

D) P-1, 282.8 Å³ per formula unit, energy above the lowest 52 meV/atom; a = 6.944 Å, b = 6.969 Å, c = 7.202 Å, α = 91.3 °, β = 114.3 °, γ = 113.9 °
   Li: 4 O at 1.91–2.23 Å
   Cr: 6 O at 1.82–1.99 Å
   Si: 4 O at 1.59–1.66 Å
   O: 1 to 2 Si at 1.59–1.66 Å, 0 to 1 Cr at 1.82–1.99 Å, 0 to 1 Li at 1.91–2.23 Å

* * *

Li2CrTi3O8 polymorphs (±9 kJ/mol)

A) R-3m, 143.9 Å³ per formula unit, relative energy 0.8 kJ/mol; a = 5.891 Å, c = 14.364 Å
   Li (0.333, 0.667, 0.543): 4 O at 1.97 Å
   Ti (0.000, 0.500, 0.000): 6 O at 1.98 Å
   Cr (0.333, 0.667, 0.167): 6 O at 1.99 Å
   O (0.333, 0.667, 0.928): 1 Li at 1.97 Å, 3 Ti at 1.99 Å
   O (0.183, 0.817, 0.078): 2 Ti at 1.98 Å, 1 Li at 1.98 Å, 1 Cr at 1.99 Å
B) P4_332, 143.8 Å³ per formula unit, relative energy 0.0 kJ/mol; a = 8.316 Å
   Li (0.500, 0.500, 0.500): 4 O at 1.97–1.99 Å
   Ti (0.628, 0.622, 0.125): 6 O at 1.97–2.00 Å
   Cr (0.625, 0.375, 0.875): 6 O at 1.99 Å
   O (0.613, 0.614, 0.888): 2 Ti at 1.97 Å, 1 Li at 1.97 Å, 1 Cr at 1.99 Å
   O (0.612, 0.112, 0.388): 1 Li at 1.99 Å, 3 Ti at 2.00 Å
C) P6_3mc, 139.9 Å³ per formula unit, relative energy 43.8 kJ/mol; a = 5.839 Å, c = 9.472 Å
   Li (0.667, 0.333, 0.395): 4 O at 1.96–1.97 Å
   Li (0.000, 0.000, 0.496): 4 O at 1.73–1.94 Å
   Ti (0.831, 0.662, 0.714): 6 O at 1.95–1.99 Å, 2 Ti at 2.88 Å
   Cr (0.667, 0.333, 0.983): 6 O at 2.01–2.04 Å
   O (0.836, 0.672, 0.101): 1 Li at 1.94 Å, 2 Ti at 1.99 Å, 1 Cr at 2.04 Å
   O (0.520, 0.480, 0.840): 1 Li at 1.96 Å, 2 Ti at 1.98 Å, 1 Cr at 2.01 Å
   O (0.667, 0.333, 0.603): 3 Ti at 1.97 Å, 1 Li at 1.97 Å
   O (0.000, 0.000, 0.812): 1 Li at 1.73 Å, 3 Ti at 1.95 Å